Crystal structures (computed, ±0.05 eV per atom)

SrRh2In8
Space group Pbam (No. 55), 44 atoms in the conventional cell
Cell: a = 13.803 Å, b = 16.038 Å, c = 4.337 Å
Sr ×4; neighbours 13 In at 3.37–3.75 Å, 2 Sr at 4.34 Å
In ×4; neighbours 2 Rh at 2.86 Å, 8 In at 2.88–3.44 Å, 2 Sr at 3.39 Å
In ×4; neighbours 2 Rh at 2.85 Å, 8 In at 2.89–3.45 Å, 2 Sr at 3.42 Å
In ×2; neighbours 4 Rh at 2.69 Å, 8 In at 3.01–3.18 Å
In ×4; neighbours 2 Rh at 2.79 Å, 8 In at 2.89–3.39 Å, 2 Sr at 3.45 Å
In ×4; neighbours 3 Rh at 2.70–2.82 Å, 10 In at 3.18–3.45 Å
In ×4; neighbours 2 Rh at 2.79 Å, 8 In at 2.88–3.32 Å, 2 Sr at 3.48 Å
In ×4; neighbours 2 Rh at 2.60–2.63 Å, 8 In at 3.08–3.17 Å, 2 Sr at 3.50–3.75 Å
In ×2; neighbours 2 Rh at 2.63 Å, 8 In at 3.06–3.20 Å, 2 Sr at 3.63 Å
In ×4; neighbours 2 Rh at 2.90 Å, 8 In at 3.06–3.28 Å, 2 Sr at 3.37 Å
Rh ×4; neighbours 9 In at 2.63–2.90 Å
Rh ×4; neighbours 9 In at 2.60–2.86 Å, 1 Rh at 3.17 Å
Volume 240.0 Å³ per formula unit, formation energy -5.05 eV per formula unit

---

Li7Mo4P9O32
Space group Ccc2 (No. 37), 208 atoms in the conventional cell
Cell: a = 19.341 Å, b = 19.422 Å, c = 6.496 Å
Li ×4; neighbours 2 O at 2.00 Å
Li ×4; neighbours 4 O at 2.11–2.17 Å
Li ×8; neighbours 3 O at 1.94–1.97 Å
Li ×8; neighbours 3 O at 1.94–1.99 Å
Li ×4; neighbours 4 O at 2.11–2.17 Å
Mo ×8; neighbours 6 O at 2.08–2.16 Å
Mo ×8; neighbours 6 O at 2.07–2.16 Å
P ×8; neighbours 4 O at 1.49–1.61 Å
P ×8; neighbours 4 O at 1.50–1.59 Å
P ×8; neighbours 4 O at 1.50–1.59 Å
P ×8; neighbours 4 O at 1.49–1.61 Å
P ×4; neighbours 4 O at 1.52–1.55 Å
O ×8; neighbours 1 P at 1.49 Å, 2 Li at 2.11–2.17 Å
O ×8; neighbours 1 P at 1.53 Å, 1 Li at 1.94 Å, 1 Mo at 2.11 Å
O ×8; neighbours 1 P at 1.52 Å, 1 Mo at 2.08 Å
O ×8; neighbours 1 P at 1.49 Å, 2 Li at 2.11–2.17 Å
O ×8; neighbours 1 P at 1.55 Å, 1 Li at 2.00 Å, 1 Mo at 2.10 Å
O ×8; neighbours 1 P at 1.50 Å, 1 Mo at 2.08 Å
O ×8; neighbours 1 P at 1.51 Å, 1 Mo at 2.10 Å
O ×8; neighbours 2 P at 1.59–1.61 Å
O ×8; neighbours 1 P at 1.52 Å, 1 Li at 1.95 Å, 1 Mo at 2.09 Å
O ×8; neighbours 1 P at 1.53 Å, 1 Li at 1.97 Å, 1 Mo at 2.16 Å
O ×8; neighbours 1 P at 1.53 Å, 1 Li at 1.95 Å, 1 Mo at 2.10 Å
O ×8; neighbours 1 P at 1.50 Å, 1 Mo at 2.07 Å
O ×8; neighbours 1 P at 1.53 Å, 1 Li at 1.94 Å, 1 Mo at 2.10 Å
O ×8; neighbours 2 P at 1.59 Å
O ×8; neighbours 1 P at 1.53 Å, 1 Li at 1.99 Å, 1 Mo at 2.16 Å
O ×8; neighbours 1 P at 1.50 Å, 1 Mo at 2.11 Å
Volume 610.1 Å³ per formula unit, formation energy -124.02 eV per formula unit

---

Li2CoP2O7
Space group P2_1 (No. 4), 96 atoms in the conventional cell
Cell: a = 8.230 Å, b = 17.411 Å, c = 8.346 Å, β = 91.12 °
Li ×2; neighbours 3 O at 1.88–1.96 Å
Li ×2; neighbours 3 O at 1.85–2.03 Å
Li ×2; neighbours 3 O at 1.79–1.95 Å
Li ×2; neighbours 3 O at 1.92–2.03 Å
Li ×2; neighbours 3 O at 1.81–1.99 Å
Li ×2; neighbours 4 O at 1.98–2.10 Å
Li ×2; neighbours 4 O at 2.00–2.16 Å
Li ×2; neighbours 3 O at 1.88–1.98 Å
Co ×2; neighbours 6 O at 1.97–2.30 Å
Co ×2; neighbours 6 O at 1.99–2.26 Å
Co ×2; neighbours 6 O at 2.03–2.19 Å
Co ×2; neighbours 6 O at 1.99–2.22 Å
P ×2; neighbours 4 O at 1.50–1.62 Å
P ×2; neighbours 4 O at 1.50–1.60 Å
P ×2; neighbours 4 O at 1.51–1.60 Å
P ×2; neighbours 4 O at 1.49–1.60 Å
P ×2; neighbours 4 O at 1.48–1.60 Å
P ×2; neighbours 4 O at 1.49–1.60 Å
P ×2; neighbours 4 O at 1.50–1.62 Å
P ×2; neighbours 4 O at 1.49–1.63 Å
O ×2; neighbours 1 P at 1.50 Å, 2 Li at 1.96–2.00 Å
O ×2; neighbours 1 P at 1.50 Å, 2 Li at 1.98–2.03 Å
O ×2; neighbours 1 P at 1.51 Å, 2 Li at 1.92–1.94 Å
O ×2; neighbours 1 P at 1.49 Å, 1 Li at 1.79 Å
O ×2; neighbours 1 P at 1.49 Å, 1 Li at 1.81 Å
O ×2; neighbours 2 P at 1.60 Å
O ×2; neighbours 1 P at 1.48 Å, 1 Li at 1.85 Å
O ×2; neighbours 2 P at 1.60 Å
O ×2; neighbours 1 P at 1.52 Å, 1 Li at 1.85 Å, 1 Co at 2.05 Å
O ×2; neighbours 1 P at 1.52 Å, 1 Li at 1.84 Å, 1 Co at 2.09 Å
O ×2; neighbours 1 P at 1.53 Å, 2 Li at 1.88–2.03 Å, 1 Co at 2.20 Å
O ×2; neighbours 1 P at 1.51 Å, 1 Li at 1.87 Å, 1 Co at 2.04 Å
O ×2; neighbours 2 P at 1.62 Å
O ×2; neighbours 2 P at 1.60–1.63 Å
O ×2; neighbours 1 P at 1.52 Å, 1 Li at 1.88 Å, 1 Co at 2.06 Å
O ×2; neighbours 1 P at 1.52 Å, 1 Li at 1.94 Å, 1 Co at 2.01 Å
O ×2; neighbours 1 P at 1.54 Å, 2 Li at 1.98 Å, 1 Co at 2.29 Å
O ×2; neighbours 1 P at 1.52 Å, 1 Li at 1.95 Å, 1 Co at 2.17 Å
O ×2; neighbours 1 P at 1.53 Å, 2 Co at 2.03–2.05 Å
O ×2; neighbours 1 P at 1.53 Å, 1 Li at 2.00 Å, 2 Co at 2.13–2.19 Å
O ×2; neighbours 1 P at 1.52 Å, 2 Co at 2.02 Å
O ×2; neighbours 1 P at 1.54 Å, 1 Li at 2.00 Å, 2 Co at 2.10–2.22 Å
O ×2; neighbours 1 P at 1.50 Å, 1 Co at 1.99 Å, 1 Li at 2.04 Å
O ×2; neighbours 1 P at 1.50 Å, 1 Co at 1.97 Å, 1 Li at 2.14 Å
O ×2; neighbours 1 P at 1.49 Å, 1 Co at 1.99 Å
O ×2; neighbours 1 P at 1.53 Å, 2 Co at 2.14–2.30 Å, 1 Li at 2.16 Å
O ×2; neighbours 1 P at 1.53 Å, 1 Li at 2.10 Å, 2 Co at 2.12–2.26 Å
O ×2; neighbours 1 P at 1.51 Å, 1 Li at 1.96 Å, 1 Co at 2.10 Å
Volume 149.5 Å³ per formula unit, formation energy -28.38 eV per formula unit

---

Rb2Cr3O10
Space group Pbca (No. 61), 120 atoms in the conventional cell
Cell: a = 9.277 Å, b = 18.791 Å, c = 11.312 Å
Rb ×8; neighbours 11 O at 2.93–3.53 Å
Rb ×8; neighbours 11 O at 2.89–3.29 Å
Cr ×8; neighbours 4 O at 1.59–1.73 Å
Cr ×8; neighbours 4 O at 1.61–1.82 Å
Cr ×8; neighbours 4 O at 1.61–1.83 Å
O ×8; neighbours 1 Cr at 1.61 Å, 2 Rb at 2.94–3.31 Å
O ×8; neighbours 1 Cr at 1.62 Å, 3 Rb at 2.97–3.29 Å
O ×8; neighbours 1 Cr at 1.59 Å, 2 Rb at 2.95–3.17 Å
O ×8; neighbours 1 Cr at 1.59 Å, 2 Rb at 3.04–3.08 Å
O ×8; neighbours 1 Cr at 1.62 Å, 3 Rb at 2.93–2.95 Å
O ×8; neighbours 2 Cr at 1.72–1.83 Å, 1 Rb at 2.96 Å
O ×8; neighbours 1 Cr at 1.61 Å, 3 Rb at 3.03–3.19 Å
O ×8; neighbours 1 Cr at 1.61 Å, 2 Rb at 2.89–2.94 Å
O ×8; neighbours 1 Cr at 1.61 Å, 3 Rb at 2.99–3.53 Å
O ×8; neighbours 2 Cr at 1.73–1.82 Å, 1 Rb at 3.04 Å
Volume 246.5 Å³ per formula unit, formation energy -27.56 eV per formula unit